# Crystal structures of K3DyF6 (calculated, machine-learned potential, ±1.5 kcal/mol)

a) P2_1/c, 183.5 Å³ per formula unit, energy above the lowest 0.0 kcal/mol
   K: 6 F at 2.55–2.63 Å
   K: 7 F at 2.62–3.11 Å
   Dy: 6 F at 2.17 Å
   F: 1 Dy at 2.19 Å, 3 K at 2.63–2.82 Å
   F: 1 Dy at 2.18 Å, 3 K at 2.62–2.66 Å
   F: 1 Dy at 2.17 Å, 4 K at 2.55–3.11 Å

b) I4/mmm, 221.9 Å³ per formula unit, energy above the lowest 31.5 kcal/mol
   K: 4 F at 2.64 Å
   K: 2 F at 2.38 Å
   Dy: 6 F at 2.16–2.19 Å
   F: 1 Dy at 2.16 Å, 2 K at 2.64 Å
   F: 1 Dy at 2.19 Å, 1 K at 2.38 Å

c) Fm-3m, 198.2 Å³ per formula unit, energy above the lowest 20.7 kcal/mol
   K: 6 F at 2.47 Å
   K: 12 F at 3.28 Å
   Dy: 6 F at 2.16 Å
   F: 1 Dy at 2.16 Å, 5 K at 2.47–3.28 Å

* * *

# Crystal structures of K3ErCl6

A) P2_1/c, 287.8 Å³ per formula unit, relative energy 0.0 kcal/mol; a = 12.913 Å, b = 7.680 Å, c = 12.374 Å, β = 110.3 °
   K: 8 Cl at 2.96–3.95 Å
   Er: 6 Cl at 2.58–2.65 Å
   Cl: 1 Er at 2.58–2.65 Å, 4 K at 2.96–3.95 Å
B) Fm-3m, 327.3 Å³ per formula unit, relative energy 22.2 kcal/mol; a = 10.940 Å
   K: 6 to 12 Cl at 2.89–3.87 Å
   Er: 6 Cl at 2.58 Å
   Cl: 1 Er at 2.58 Å, 5 K at 2.89–3.87 Å

* * *

# Crystal structures of K3Eu (±3 kJ/mol)

A) Fm-3m, 264.0 Å³ per formula unit, relative energy 2.5 kJ/mol; a = 10.184 Å
   K (0.250, 0.750, 0.750): 4 Eu at 4.41 Å, 4 K at 4.41 Å
   K (0.500, 0.000, 0.000): 8 K at 4.41 Å
   Eu (0.000, 0.000, 0.000): 8 K at 4.41 Å
B) P6_3/mmc, 263.3 Å³ per formula unit, relative energy 0.0 kJ/mol; a = 9.055 Å, c = 7.412 Å
   K (0.337, 0.169, 0.750): 8 K at 4.48–4.58 Å, 4 Eu at 4.52 Å
   Eu (0.667, 0.333, 0.250): 12 K at 4.52 Å